Crystal structures of Pr2SiS5 (calculated, from a machine-learned potential, ±5 kJ/mol)

A) P2_1/c, 175.6 Å³ per formula unit, relative energy 0.0 kJ/mol
   Pr: 9 S at 2.84–3.27 Å
   Pr: 8 S at 2.78–3.06 Å
   Si: 4 S at 2.10–2.15 Å
   S: 1 Si at 2.11 Å, 3 Pr at 2.90–3.11 Å
   S: 1 Si at 2.15 Å, 4 Pr at 2.95–3.18 Å
   S: 1 Si at 2.10 Å, 3 Pr at 3.05–3.27 Å
   S: 4 Pr at 2.78–2.92 Å
   S: 1 Si at 2.10 Å, 3 Pr at 2.86–2.92 Å

B) P2_1/c, 209.4 Å³ per formula unit, relative energy 180.9 kJ/mol
   Pr: 6 S at 2.67–3.03 Å
   Pr: 7 S at 2.72–3.05 Å
   Si: 3 S at 2.03 Å
   S: 4 Pr at 2.77–2.83 Å
   S: 1 Si at 2.04 Å, 2 Pr at 2.92–2.95 Å
   S: 1 Si at 2.04 Å, 2 Pr at 2.99–3.02 Å
   S: 3 Pr at 2.67–2.74 Å
   S: 1 Si at 2.03 Å, 2 Pr at 3.03–3.05 Å

Crystal structures of Pr2Zn17 (±7 meV/atom)

a) R-3m, 309.0 Å³ per formula unit, energy above the lowest 0 meV/atom
   Pr: 19 Zn at 3.13–3.46 Å, 1 Pr at 4.33 Å
   Zn: 9 Zn at 2.57–2.86 Å, 3 Pr at 3.23–3.46 Å
   Zn: 13 Zn at 2.61–2.95 Å, 1 Pr at 3.13 Å
   Zn: 10 Zn at 2.59–2.75 Å, 2 Pr at 3.43 Å
   Zn: 10 Zn at 2.59–2.95 Å, 2 Pr at 3.19 Å

b) P6_3/mmc, 309.2 Å³ per formula unit, energy above the lowest 1 meV/atom
   Pr: 18 Zn at 3.17–3.47 Å, 2 Pr at 4.40 Å
   Pr: 20 Zn at 3.10–3.41 Å
   Zn: 9 Zn at 2.56–2.87 Å, 3 Pr at 3.25–3.47 Å
   Zn: 10 Zn at 2.60–2.95 Å, 2 Pr at 3.17–3.22 Å
   Zn: 10 Zn at 2.60–2.75 Å, 2 Pr at 3.41 Å
   Zn: 13 Zn at 2.60–2.95 Å, 1 Pr at 3.10 Å

Crystal structures of Pr3Al (±0.6 kcal/mol)

1) Pm-3m, 113.1 Å³ per formula unit, relative energy 0.7 kcal/mol
   Pr: 14 Pr at 3.42–4.84 Å, 4 Al at 3.42 Å
   Al: 12 Pr at 3.42 Å
2) P6_3/mmc, 112.7 Å³ per formula unit, relative energy 0.0 kcal/mol
   Pr: 14 Pr at 3.24–5.05 Å, 4 Al at 3.29–3.47 Å
   Al: 12 Pr at 3.29–3.47 Å